Crystal structures (calculated, from a machine-learned potential, ±0.04 eV/atom)

### SrUP2S8
Space group P4_2/mbc (No. 135), 48 atoms in the conventional cell
Cell: a = 10.971 Å, c = 9.578 Å
Sr ×4 at 0.0000 0.5000 0.7500
U ×4 at 0.0000 0.0000 0.7500
P ×8 at 0.9648 0.7625 0.5000
S ×16 at 0.7684 0.9287 0.8251
S ×8 at 0.8654 0.9216 0.5000
S ×8 at 0.8635 0.6110 0.5000
Volume 288.2 Å³ per formula unit, formation energy -1.131 eV/atom
Same arrangement of atoms: SrThP2S8, BaUP2S8

### TaPS6
Space group I4_1/acd (No. 142), 128 atoms in the conventional cell, origin choice 2
Cell: a = 15.846 Å, c = 13.068 Å
Ta ×16 at 0.5748 0.8248 0.6250
P ×16 at 0.9311 0.0000 0.2500
S ×32 at 0.4536 0.2947 0.2506
S ×32 at 0.5005 0.9685 0.6247
S ×32 at 0.3531 0.8948 0.9811
Volume 205.1 Å³ per formula unit, formation energy -0.609 eV/atom

### TaPS
Space group Immm (No. 71), 12 atoms in the conventional cell
Cell: a = 3.418 Å, b = 4.732 Å, c = 11.796 Å
Ta ×4 at 0.0000 0.5000 0.3767
P ×4 at 0.5000 0.2340 0.5000
S ×4 at 0.0000 0.0000 0.2875
Volume 47.7 Å³ per formula unit, formation energy -0.936 eV/atom

### TbPS4
Space group I4_1/acd (No. 142), 96 atoms in the conventional cell, origin choice 2
Cell: a = 10.656 Å, c = 18.967 Å
Tb ×8 at 0.0000 0.2500 0.8750
Tb ×8 at 0.5000 0.7500 0.1250
P ×16 at 0.0372 0.0000 0.2500
S ×32 at 0.0882 0.6119 0.9968
S ×32 at 0.2539 0.3188 0.0888
Volume 134.6 Å³ per formula unit, formation energy -1.235 eV/atom
Same arrangement of atoms: YPS4, NdPS4, LaPS4, NpPS4